## Crystal structures of Rb3Ta (computed, ±7 meV/atom)

A) I4/mmm, 207.3 Å³ per formula unit, energy above the lowest 0 meV/atom
   Rb: 4 Ta at 4.07 Å, 10 Rb at 4.07–4.72 Å
   Rb: 8 Rb at 4.07 Å, 6 Ta at 4.66–4.72 Å
   Ta: 14 Rb at 4.07–4.72 Å

B) Fm-3m, 209.8 Å³ per formula unit, energy above the lowest 0 meV/atom
   Rb: 10 Rb at 4.08–4.72 Å, 4 Ta at 4.08 Å
   Rb: 8 Rb at 4.08 Å, 6 Ta at 4.72 Å
   Ta: 14 Rb at 4.08–4.72 Å

* * *

## Relaxed crystal structure (±0.03 eV/atom)

Rb3TaS4
Space group Pnma (No. 62), 32 atoms in the conventional cell
Cell: a = 9.523 Å, b = 10.923 Å, c = 9.604 Å
Rb ×8 at 0.5527 0.4576 0.2900; neighbours 7 S at 3.30–3.62 Å
Rb ×4 at 0.3588 0.2500 0.9168; neighbours 7 S at 3.24–3.81 Å
Ta ×4 at 0.7822 0.2500 0.0150; neighbours 4 S at 2.27 Å
S ×4 at 0.8017 0.2500 0.2504; neighbours 1 Ta at 2.27 Å, 5 Rb at 3.24–3.32 Å
S ×4 at 0.5018 0.2500 0.5794; neighbours 1 Ta at 2.28 Å, 6 Rb at 3.40–3.62 Å
S ×8 at 0.3338 0.9220 0.0504; neighbours 1 Ta at 2.27 Å, 5 Rb at 3.35–3.81 Å
Volume 249.8 Å³ per formula unit, formation energy -1.454 eV/atom

* * *

## Relaxed crystal structures (±4 kJ/mol per atom)

TaS2
Space group R-3m (No. 166), 18 atoms in the conventional cell
Cell: a = 3.306 Å, c = 36.277 Å
Ta ×6 at 0.3333 0.6667 0.7492; neighbours 6 S at 2.46 Å
S ×6 at 0.0000 0.0000 0.7923; neighbours 3 Ta at 2.47 Å
S ×6 at 0.0000 0.0000 0.7062; neighbours 3 Ta at 2.46 Å
Volume 57.2 Å³ per formula unit, formation energy -341 kJ/mol
Same arrangement of atoms: Tl2O

---

Sr2CuWO6
Space group I4/m (No. 87), 20 atoms in the conventional cell
Cell: a = 5.390 Å, c = 8.428 Å
Sr ×4 at 0.5000 0.0000 0.2500; neighbours 12 O at 2.62–3.09 Å
Cu ×2 at 0.5000 0.5000 0.0000; neighbours 6 O at 1.97–2.30 Å
W ×2 at 0.5000 0.5000 0.5000; neighbours 6 O at 1.91 Å
O ×8 at 0.2004 0.2921 0.0000; neighbours 1 W at 1.91 Å, 1 Cu at 1.97 Å, 4 Sr at 2.62–3.09 Å
O ×4 at 0.0000 0.0000 0.2270; neighbours 1 W at 1.91 Å, 1 Cu at 2.30 Å, 4 Sr at 2.70 Å
Volume 122.4 Å³ per formula unit, formation energy -2444 kJ/mol

---

Ba2ZrUO6
Space group Fm-3m (No. 225), 40 atoms in the conventional cell
Cell: a = 8.622 Å
Ba ×8 at 0.2500 0.2500 0.2500; neighbours 12 O at 3.05 Å
Zr ×4 at 0.0000 0.5000 0.5000; neighbours 6 O at 2.09 Å
U ×4 at 0.0000 0.5000 0.0000; neighbours 6 O at 2.22 Å
O ×24 at 0.7423 0.5000 0.0000; neighbours 1 Zr at 2.09 Å, 1 U at 2.22 Å, 4 Ba at 3.05 Å
Volume 160.2 Å³ per formula unit, formation energy -3426 kJ/mol
Same arrangement of atoms: K2LiTaBr6, Cs2KLuCl6, Rb2TmAuCl6, K2TlHgBr6

---

KLaF4
Space group Cm (No. 8), 36 atoms in the conventional cell
Cell: a = 12.906 Å, b = 7.541 Å, c = 6.497 Å, β = 120.06 °
K ×2 at 0.4241 0.5000 0.6597; neighbours 9 F at 2.48–3.14 Å
K ×2 at 0.4081 0.0000 0.6650; neighbours 9 F at 2.47–2.98 Å
K ×2 at 0.0833 0.0000 0.3316; neighbours 9 F at 2.53–2.79 Å
La ×4 at 0.7497 0.2501 0.9997; neighbours 9 F at 2.40–2.50 Å
La ×2 at 0.0842 0.5000 0.3352; neighbours 9 F at 2.47–2.50 Å
F ×2 at 0.2476 0.0000 0.7671; neighbours 2 La at 2.41 Å, 2 K at 2.47–2.55 Å
F ×2 at 0.2547 0.5000 0.7524; neighbours 3 La at 2.49 Å, 1 K at 2.54 Å
F ×2 at 0.3661 0.5000 0.2273; neighbours 2 La at 2.40 Å, 2 K at 2.52 Å
F ×2 at 0.3736 0.0000 0.2542; neighbours 1 K at 2.48 Å, 3 La at 2.49 Å
F ×2 at 0.1325 0.0000 0.0003; neighbours 2 La at 2.42 Å, 2 K at 2.48–2.53 Å
F ×2 at 0.1237 0.5000 0.9977; neighbours 3 La at 2.49 Å, 1 K at 2.53 Å
F ×4 at 0.2313 0.2757 0.3631; neighbours 2 La at 2.48–2.50 Å, 3 K at 2.76–2.98 Å
F ×4 at 0.5689 0.2225 0.5995; neighbours 2 La at 2.48 Å, 3 K at 2.79–2.96 Å
F ×4 at 0.9513 0.2780 0.0427; neighbours 2 La at 2.47 Å, 3 K at 2.76–3.14 Å
Volume 91.2 Å³ per formula unit, formation energy -2313 kJ/mol